## Crystal structures (calculated, from a machine-learned potential, ±0.05 eV per atom)

### Y4Sn13Si2Sb2O28
Space group P1 (No. 1), 49 atoms in the conventional cell
Cell: a = 6.043 Å, b = 9.398 Å, c = 13.562 Å, α = 85.62 °, β = 81.01 °, γ = 79.48 °
Y ×1; neighbours 6 O at 2.22–2.47 Å
Y ×1; neighbours 6 O at 2.13–3.20 Å
Y ×1; neighbours 5 O at 2.15–2.29 Å
Y ×1; neighbours 6 O at 2.22–2.55 Å
Si ×1; neighbours 4 O at 1.60–1.64 Å
Si ×1; neighbours 4 O at 1.61–1.68 Å
Sn ×1; neighbours 5 O at 2.07–2.85 Å
Sn ×1; neighbours 4 O at 2.20–2.35 Å
Sn ×1; neighbours 5 O at 2.10–2.89 Å
Sn ×1; neighbours 4 O at 2.07–2.54 Å
Sn ×1; neighbours 3 O at 2.08–2.19 Å
Sn ×1; neighbours 3 O at 2.12–2.17 Å
Sn ×1; neighbours 4 O at 2.07–2.74 Å
Sn ×1; neighbours 4 O at 2.07–2.63 Å
Sn ×1; neighbours 4 O at 2.13–2.76 Å
Sn ×1; neighbours 3 O at 2.14–2.21 Å
Sn ×1; neighbours 5 O at 2.10–2.86 Å
Sn ×1; neighbours 4 O at 2.11–2.54 Å
Sn ×1; neighbours 4 O at 2.07–2.72 Å
Sb ×1; neighbours 6 O at 1.98–2.07 Å
Sb ×1; neighbours 6 O at 1.93–2.05 Å
O ×1; neighbours 3 Sn at 2.07–2.56 Å, 1 Y at 2.13 Å
O ×1; neighbours 1 Sn at 2.21 Å, 3 Y at 2.21–2.47 Å
O ×1; neighbours 1 Si at 1.64 Å, 2 Sn at 2.07–2.33 Å
O ×1; neighbours 1 Si at 1.60 Å, 1 Sn at 2.11 Å
O ×1; neighbours 1 Sn at 2.19 Å, 3 Y at 2.27–2.30 Å
O ×1; neighbours 3 Sn at 2.07–2.89 Å, 1 Y at 2.25 Å
O ×1; neighbours 1 Sb at 2.05 Å, 1 Sn at 2.17 Å, 1 Y at 2.29 Å
O ×1; neighbours 1 Sb at 1.98 Å, 2 Y at 2.30–2.55 Å, 1 Sn at 2.72 Å
O ×1; neighbours 1 Si at 1.68 Å, 3 Sn at 2.09–2.76 Å
O ×1; neighbours 1 Sb at 1.99 Å, 1 Sn at 2.18 Å, 1 Y at 2.37 Å
O ×1; neighbours 1 Si at 1.64 Å, 2 Sn at 2.22–2.35 Å
O ×1; neighbours 3 Sn at 2.10–2.54 Å, 1 Y at 2.22 Å
O ×1; neighbours 1 Sb at 2.01 Å, 1 Sn at 2.07 Å, 1 Y at 2.30 Å
O ×1; neighbours 1 Sb at 2.00 Å, 2 Sn at 2.20 Å
O ×1; neighbours 1 Si at 1.61 Å, 2 Sn at 2.13–2.74 Å
O ×1; neighbours 1 Si at 1.63 Å, 3 Sn at 2.07–2.86 Å
O ×1; neighbours 1 Sb at 1.93 Å, 2 Sn at 2.08–2.54 Å
O ×1; neighbours 1 Sb at 1.99 Å, 2 Sn at 2.21–2.26 Å
O ×1; neighbours 1 Sb at 2.02 Å, 1 Sn at 2.12 Å, 1 Y at 2.31 Å
O ×1; neighbours 1 Sb at 2.07 Å, 2 Sn at 2.15–2.29 Å, 1 Y at 3.20 Å
O ×1; neighbours 1 Sb at 2.04 Å, 2 Sn at 2.12–2.24 Å
O ×1; neighbours 1 Si at 1.64 Å, 2 Sn at 2.14 Å
O ×1; neighbours 1 Sb at 1.99 Å, 2 Sn at 2.11–2.25 Å
O ×1; neighbours 3 Y at 2.14–2.38 Å, 1 Sn at 2.64 Å
O ×1; neighbours 1 Si at 1.61 Å, 2 Sn at 2.19–2.85 Å
O ×1; neighbours 1 Sb at 2.00 Å, 2 Sn at 2.15–2.19 Å
O ×1; neighbours 3 Sn at 2.10–2.69 Å, 1 Y at 2.22 Å
O ×1; neighbours 3 Y at 2.22–2.47 Å, 1 Sn at 2.23 Å
Volume 747.0 Å³ per formula unit, formation energy -102.77 eV per formula unit

### NiH12Br2O14
Space group P-3 (No. 147), 29 atoms in the conventional cell
Cell: a = 7.897 Å, c = 4.938 Å
Ni ×1; neighbours 6 O at 2.06 Å
H ×6; neighbours 1 O at 0.97 Å
H ×6; neighbours 1 O at 0.97 Å
Br ×2; neighbours 4 O at 1.61 Å
O ×2; neighbours 1 Br at 1.61 Å
O ×6; neighbours 2 H at 0.97 Å, 1 Ni at 2.06 Å
O ×6; neighbours 1 Br at 1.61 Å
Volume 266.7 Å³ per formula unit, formation energy -20.12 eV per formula unit

### Nb2GeC
Space group P6_3/mmc (No. 194), 8 atoms in the conventional cell
Cell: a = 3.222 Å, c = 12.582 Å
Nb ×4; neighbours 3 C at 2.20 Å, 3 Ge at 2.71 Å, 10 Nb at 3.00–3.94 Å
Ge ×2; neighbours 6 Nb at 2.71 Å
C ×2; neighbours 6 Nb at 2.20 Å
Volume 56.5 Å³ per formula unit, formation energy -2.53 eV per formula unit
Same arrangement of atoms: V2CAs

### TmFe3
Space group R-3m (No. 166), 36 atoms in the conventional cell
Cell: a = 5.080 Å, c = 24.215 Å
Tm ×6; neighbours 12 Fe at 2.93–3.03 Å, 4 Tm at 3.17–3.44 Å
Tm ×3; neighbours 18 Fe at 2.93–3.22 Å, 2 Tm at 3.44 Å
Fe ×18; neighbours 7 Fe at 2.46–2.54 Å, 5 Tm at 2.93–3.22 Å
Fe ×6; neighbours 9 Fe at 2.46–2.93 Å, 3 Tm at 2.93 Å
Fe ×3; neighbours 6 Fe at 2.52 Å, 6 Tm at 2.99 Å
Volume 60.1 Å³ per formula unit, formation energy -0.30 eV per formula unit
Same arrangement of atoms: CeIr3, HoCo3, HoFe3, LaIr3

### Y3RhSi3
Space group C2/m (No. 12), 28 atoms in the conventional cell
Cell: a = 10.519 Å, b = 4.194 Å, c = 13.482 Å, β = 110.84 °
Y ×4; neighbours 7 Si at 2.93–3.11 Å, 10 Y at 3.47–4.19 Å
Y ×4; neighbours 7 Si at 2.88–3.42 Å, 4 Rh at 3.00–3.12 Å, 7 Y at 3.55–4.19 Å
Y ×4; neighbours 6 Si at 2.89–3.15 Å, 2 Rh at 3.28 Å, 9 Y at 3.47–4.19 Å
Si ×4; neighbours 1 Si at 2.52 Å, 1 Rh at 2.58 Å, 7 Y at 2.88–3.15 Å
Si ×4; neighbours 3 Rh at 2.42–2.43 Å, 1 Si at 2.59 Å, 6 Y at 2.89–3.42 Å
Si ×4; neighbours 2 Si at 2.52 Å, 7 Y at 2.91–3.11 Å
Rh ×4; neighbours 4 Si at 2.42–2.58 Å, 6 Y at 3.00–3.28 Å, 2 Rh at 3.07 Å
Volume 139.0 Å³ per formula unit, formation energy -6.96 eV per formula unit

### HoAuIn
Space group P-62m (No. 189), 9 atoms in the conventional cell
Cell: a = 7.603 Å, c = 3.915 Å
Ho ×3; neighbours 5 Au at 3.03–3.06 Å, 6 In at 3.22–3.33 Å, 6 Ho at 3.92–4.01 Å
In ×3; neighbours 4 Au at 2.79–2.84 Å, 6 Ho at 3.22–3.33 Å, 2 In at 3.45 Å
Au ×2; neighbours 3 In at 2.84 Å, 6 Ho at 3.03 Å
Au ×1; neighbours 6 In at 2.79 Å, 3 Ho at 3.06 Å
Volume 65.3 Å³ per formula unit, formation energy -2.54 eV per formula unit
Same arrangement of atoms: GdCuCd, TmAuCd, ErCuIn, ThCoSn


## Crystal structures (±1.2 kcal/mol per atom)

### Er2Ni10B5
Space group Pbca (No. 61), 136 atoms in the conventional cell
Cell: a = 8.948 Å, b = 9.421 Å, c = 17.489 Å
Er ×8 at 0.1241 0.8576 0.2781; neighbours 6 B at 2.70–3.34 Å, 14 Ni at 2.77–3.15 Å, 3 Er at 3.64–4.58 Å
Er ×8 at 0.2197 0.8869 0.4800; neighbours 3 B at 2.70–2.85 Å, 15 Ni at 2.75–3.32 Å, 2 Er at 3.64–4.53 Å
Ni ×8 at 0.1208 0.9631 0.7269; neighbours 3 B at 1.92–2.18 Å, 7 Ni at 2.46–2.77 Å, 3 Er at 2.77–3.15 Å
Ni ×8 at 0.1267 0.1749 0.2370; neighbours 3 B at 2.01–2.07 Å, 7 Ni at 2.56–2.72 Å, 3 Er at 2.84–3.08 Å
Ni ×8 at 0.0799 0.8863 0.0151; neighbours 3 B at 1.96–2.05 Å, 7 Ni at 2.43–2.95 Å, 3 Er at 2.86–3.22 Å
Ni ×8 at 0.1621 0.7828 0.6278; neighbours 3 B at 2.06–2.09 Å, 9 Ni at 2.46–2.78 Å, 2 Er at 2.81–2.96 Å
Ni ×8 at 0.1782 0.9923 0.1312; neighbours 4 B at 2.04–2.14 Å, 8 Ni at 2.43–2.78 Å, 2 Er at 2.91–3.02 Å
Ni ×8 at 0.2308 0.8939 0.8655; neighbours 3 B at 2.04–2.12 Å, 7 Ni at 2.54–2.95 Å, 4 Er at 2.91–3.32 Å
Ni ×8 at 0.0919 0.1485 0.8492; neighbours 3 B at 2.02–2.12 Å, 8 Ni at 2.59–2.85 Å, 3 Er at 2.83–2.95 Å
Ni ×8 at 0.0424 0.0237 0.5961; neighbours 3 B at 2.02–2.06 Å, 6 Ni at 2.38–2.63 Å, 3 Er at 2.82–2.88 Å
Ni ×8 at 0.0435 0.2168 0.0986; neighbours 4 B at 2.05–2.08 Å, 7 Ni at 2.45–2.74 Å, 3 Er at 2.94–3.16 Å
Ni ×8 at 0.0797 0.1666 0.4683; neighbours 2 B at 2.01–2.20 Å, 7 Ni at 2.38–2.78 Å, 3 Er at 2.75–2.92 Å
B ×8 at 0.9772 0.0619 0.1765; neighbours 1 B at 1.72 Å, 6 Ni at 1.92–2.12 Å, 2 Er at 2.93–3.03 Å
B ×8 at 0.1666 0.1510 0.6673; neighbours 1 B at 1.91 Å, 6 Ni at 2.04–2.09 Å, 2 Er at 2.70–2.77 Å
B ×8 at 0.0472 0.1399 0.3447; neighbours 7 Ni at 2.02–2.20 Å, 2 Er at 2.98–3.34 Å
B ×8 at 0.2120 0.1492 0.5607; neighbours 1 B at 1.91 Å, 6 Ni at 2.01–2.08 Å, 2 Er at 2.72–2.85 Å
B ×8 at 0.0394 0.9838 0.9181; neighbours 1 B at 1.72 Å, 6 Ni at 1.96–2.14 Å, 1 Er at 2.70 Å
Volume 184.3 Å³ per formula unit, formation energy -178 kcal/mol

### NaAlF4
Space group P4/mmm (No. 123), 6 atoms in the conventional cell
Cell: a = 3.552 Å, c = 6.063 Å
Na ×1 at 0.0000 0.0000 0.0000; neighbours 8 F at 2.81 Å
Al ×1 at 0.5000 0.5000 0.5000; neighbours 6 F at 1.77 Å
F ×2 at 0.5000 0.0000 0.5000; neighbours 2 Al at 1.78 Å
F ×2 at 0.5000 0.5000 0.2076; neighbours 1 Al at 1.77 Å, 4 Na at 2.81 Å
Volume 76.5 Å³ per formula unit, formation energy -490 kcal/mol
Same arrangement of atoms: KAlF4

### TmOsGe2
Space group Pbam (No. 55), 48 atoms in the conventional cell
Cell: a = 9.489 Å, b = 10.506 Å, c = 8.258 Å
Tm ×8 at 0.8231 0.9488 0.7488; neighbours 8 Ge at 2.80–3.02 Å, 4 Os at 3.11–3.17 Å, 5 Tm at 3.49–4.15 Å
Tm ×4 at 0.8351 0.6765 0.5000; neighbours 7 Ge at 2.88–3.02 Å, 6 Os at 3.18–3.28 Å, 4 Tm at 3.49–3.52 Å
Ge ×8 at 0.8391 0.6790 0.8489; neighbours 1 Ge at 2.50 Å, 3 Os at 2.56–2.63 Å, 3 Tm at 2.88–2.98 Å
Ge ×4 at 0.5427 0.6170 0.0000; neighbours 2 Os at 2.45 Å, 1 Ge at 2.59 Å, 4 Tm at 3.01 Å
Ge ×4 at 0.5361 0.6164 0.5000; neighbours 2 Os at 2.47 Å, 1 Ge at 2.54 Å, 6 Tm at 2.89–3.02 Å
Ge ×4 at 0.6246 0.8995 0.0000; neighbours 4 Os at 2.61–2.70 Å, 2 Tm at 2.85 Å
Ge ×4 at 0.6305 0.8967 0.5000; neighbours 4 Os at 2.63–2.69 Å, 5 Tm at 2.80–3.02 Å
Os ×8 at 0.5857 0.7371 0.7501; neighbours 6 Ge at 2.45–2.70 Å, 1 Os at 2.88 Å, 5 Tm at 3.15–3.28 Å
Os ×4 at 0.5000 0.0000 0.7487; neighbours 6 Ge at 2.56–2.63 Å, 2 Os at 2.88 Å, 4 Tm at 3.11–3.18 Å
Volume 68.6 Å³ per formula unit, formation energy -55 kcal/mol

### Pr2AgHg
Space group Fm-3m (No. 225), 16 atoms in the conventional cell
Cell: a = 7.496 Å
Pr ×8 at 0.7500 0.7500 0.2500; neighbours 4 Ag at 3.25 Å, 4 Hg at 3.25 Å, 6 Pr at 3.75 Å
Ag ×4 at 0.5000 0.0000 0.0000; neighbours 8 Pr at 3.25 Å
Hg ×4 at 0.5000 0.5000 0.0000; neighbours 8 Pr at 3.25 Å
Volume 105.3 Å³ per formula unit, formation energy -39 kcal/mol
Same arrangement of atoms: Eu2HgGe, Gd2RhZn, Pm2ZnGe, La2CdTl

### Li9Co5Mn2O16
Space group P2/m (No. 10), 32 atoms in the conventional cell
Cell: a = 9.392 Å, b = 2.809 Å, c = 9.863 Å, β = 101.04 °
Li ×2 at 0.2453 0.5000 0.3735; neighbours 6 O at 1.96–2.13 Å
Li ×2 at 0.2491 0.5000 0.8780; neighbours 6 O at 2.00–2.11 Å
Li ×2 at 0.0074 0.0000 0.2598; neighbours 6 O at 2.04–2.19 Å
Li ×1 at 0.5000 0.0000 0.5000; neighbours 6 O at 2.08 Å
Li ×1 at 0.5000 0.0000 0.0000; neighbours 6 O at 2.05–2.10 Å
Li ×1 at 0.0000 0.5000 0.5000; neighbours 6 O at 2.02–2.04 Å
Mn ×2 at 0.2442 0.0000 0.6201; neighbours 6 O at 1.78–2.00 Å, 2 Mn at 2.81 Å
Co ×2 at 0.2496 0.0000 0.1251; neighbours 6 O at 1.91 Å
Co ×1 at 0.0000 0.5000 0.0000; neighbours 6 O at 1.91 Å
Co ×2 at 0.4995 0.5000 0.2479; neighbours 6 O at 1.90–1.92 Å
O ×2 at 0.3714 0.5000 0.5761; neighbours 1 Co at 1.92 Å, 2 Mn at 1.95 Å, 3 Li at 2.08–2.12 Å
O ×2 at 0.3685 0.5000 0.0752; neighbours 3 Co at 1.90–1.92 Å, 3 Li at 2.05–2.10 Å
O ×2 at 0.1385 0.0000 0.4501; neighbours 1 Mn at 1.78 Å, 5 Li at 1.96–2.04 Å
O ×2 at 0.1190 0.0000 0.9512; neighbours 3 Co at 1.91 Å, 3 Li at 2.08–2.19 Å
O ×2 at 0.8610 0.5000 0.3164; neighbours 2 Mn at 1.89 Å, 4 Li at 2.00–2.11 Å
O ×2 at 0.8693 0.5000 0.8255; neighbours 3 Co at 1.91 Å, 3 Li at 2.05–2.10 Å
O ×2 at 0.6172 0.0000 0.7013; neighbours 3 Co at 1.91 Å, 3 Li at 2.08–2.13 Å
O ×2 at 0.6182 0.0000 0.1979; neighbours 2 Co at 1.92 Å, 1 Mn at 2.00 Å, 3 Li at 2.05–2.11 Å
Volume 255.4 Å³ per formula unit, formation energy -1413 kcal/mol

### Ca2S2O9
Space group P3_121 (No. 152), 39 atoms in the conventional cell
Cell: a = 6.927 Å, c = 12.532 Å
Ca ×6 at 0.5250 0.0006 0.0835; neighbours 8 O at 2.37–2.57 Å
S ×3 at 0.5300 0.0000 0.3333; neighbours 4 O at 1.47 Å
S ×3 at 0.0000 0.5342 0.1667; neighbours 4 O at 1.47 Å
O ×6 at 0.7210 0.1402 0.4027; neighbours 1 S at 1.47 Å, 2 Ca at 2.39–2.57 Å
O ×6 at 0.4760 0.1344 0.2615; neighbours 1 S at 1.47 Å, 2 Ca at 2.37–2.50 Å
O ×6 at 0.1397 0.7247 0.0970; neighbours 1 S at 1.47 Å, 2 Ca at 2.39–2.57 Å
O ×6 at 0.8656 0.3451 0.0951; neighbours 1 S at 1.47 Å, 2 Ca at 2.38–2.50 Å
O ×3 at 0.0000 0.0312 0.1667
Volume 173.6 Å³ per formula unit, formation energy -633 kcal/mol